# Relaxed crystal structure (calculated, ±5 kJ/mol per atom)

### Co2CuN2
Space group I4/mmm (No. 139), 10 atoms in the conventional cell
Cell: a = 2.777 Å, c = 11.801 Å
Co ×4 at 0.5000 0.5000 0.6641; neighbours 5 N at 1.96–2.05 Å
Cu ×2 at 0.0000 0.0000 0.5000; neighbours 2 N at 1.92 Å
N ×4 at 0.0000 0.0000 0.6625; neighbours 1 Cu at 1.92 Å, 5 Co at 1.96–2.05 Å
Volume 45.5 Å³ per formula unit, formation energy 166 kJ/mol
Same arrangement of atoms: Mn2FeN2, CuMn2N2, NiFe2N2


# Relaxed crystal structures (±1.2 kcal/mol per atom)

### BC2N
Space group P-4m2 (No. 115), 4 atoms in the conventional cell
Cell: a = 2.555 Å, c = 3.652 Å
B ×1 at 0.5000 0.5000 0.5000; neighbours 4 C at 1.58 Å
C ×2 at 0.5000 0.0000 0.2478; neighbours 2 N at 1.57 Å, 2 B at 1.58 Å
N ×1 at 0.0000 0.0000 0.0000; neighbours 4 C at 1.57 Å
Volume 23.8 Å³ per formula unit, formation energy 28 kcal/mol

### Co2FeBO5
Space group Pbam (No. 55), 36 atoms in the conventional cell
Cell: a = 9.294 Å, b = 12.252 Å, c = 3.013 Å
Fe ×4 at 0.7403 0.8856 0.5000; neighbours 6 O at 1.97–2.08 Å
Co ×2 at 0.5000 0.0000 0.0000; neighbours 6 O at 2.02–2.13 Å
Co ×2 at 0.0000 0.0000 0.5000; neighbours 6 O at 2.07–2.10 Å
Co ×4 at 0.5000 0.7200 0.0000; neighbours 6 O at 1.96–2.15 Å
B ×4 at 0.7288 0.1393 0.5000; neighbours 3 O at 1.37 Å
O ×4 at 0.6089 0.8569 0.0000; neighbours 2 Co at 1.96–2.02 Å, 2 Fe at 1.97 Å
O ×4 at 0.8765 0.1405 0.5000; neighbours 1 B at 1.37 Å, 3 Co at 2.07–2.13 Å
O ×4 at 0.3810 0.5780 0.0000; neighbours 2 Fe at 2.04 Å, 3 Co at 2.06–2.10 Å
O ×4 at 0.6547 0.2370 0.5000; neighbours 1 B at 1.38 Å, 1 Fe at 2.07 Å, 2 Co at 2.15 Å
O ×4 at 0.6529 0.0422 0.5000; neighbours 1 B at 1.38 Å, 1 Fe at 2.08 Å, 2 Co at 2.13 Å
Volume 85.8 Å³ per formula unit, formation energy −380 kcal/mol

### CsCu3Lu2Se5
Space group Cmcm (No. 63), 44 atoms in the conventional cell
Cell: a = 4.057 Å, b = 14.536 Å, c = 16.936 Å
Cs ×4 at 0.5000 0.4391 0.7500; neighbours 9 Se at 3.45–4.39 Å
Lu ×8 at 0.5000 0.3072 0.4073; neighbours 6 Se at 2.75–2.86 Å
Cu ×4 at 0.0000 0.3464 0.2500; neighbours 4 Se at 2.39–2.66 Å
Cu ×8 at 0.0000 0.4181 0.9657; neighbours 4 Se at 2.49–2.52 Å
Se ×4 at 0.5000 0.2591 0.2500; neighbours 2 Cu at 2.39 Å, 2 Lu at 2.75 Å, 3 Cs at 3.52–4.39 Å
Se ×8 at 0.0000 0.1716 0.0698; neighbours 2 Cu at 2.49 Å, 3 Lu at 2.77–2.86 Å, 1 Cs at 3.45 Å
Se ×8 at 0.5000 0.0636 0.8866; neighbours 3 Cu at 2.50–2.66 Å, 2 Lu at 2.79 Å, 2 Cs at 3.57 Å
Volume 249.7 Å³ per formula unit, formation energy −342 kcal/mol

### CoSbTe
Space group P2/m (No. 10), 6 atoms in the conventional cell
Cell: a = 5.247 Å, b = 3.781 Å, c = 6.232 Å, β = 91.17 °
Co ×1 at 0.0000 0.5000 0.0000; neighbours 4 Te at 2.54 Å, 2 Sb at 2.55 Å
Co ×1 at 0.5000 0.0000 0.5000; neighbours 2 Te at 2.49 Å, 4 Sb at 2.56 Å
Sb ×2 at 0.2164 0.5000 0.6368; neighbours 3 Co at 2.55 Å, 1 Sb at 2.81 Å
Te ×2 at 0.7211 0.0000 0.8577; neighbours 3 Co at 2.49–2.54 Å, 1 Te at 2.95 Å
Volume 61.8 Å³ per formula unit, formation energy −19 kcal/mol

### Sn3Se
Space group Pm-3m (No. 221), 4 atoms in the conventional cell
Cell: a = 4.655 Å
Sn ×3 at 0.5000 0.0000 0.0000; neighbours 4 Se at 3.29 Å
Se ×1 at 0.5000 0.5000 0.5000; neighbours 12 Sn at 3.29 Å
Volume 100.9 Å³ per formula unit, formation energy 6 kcal/mol

### V23Se40
Space group C2/m (No. 12), 126 atoms in the conventional cell
Cell: a = 24.745 Å, b = 3.350 Å, c = 29.659 Å, β = 103.36 °
V ×4 at 0.1271 0.0000 0.2373; neighbours 6 Se at 2.34–2.65 Å
V ×4 at 0.3737 0.0000 0.2764; neighbours 6 Se at 2.47–2.55 Å
V ×4 at 0.1235 0.5000 0.1126; neighbours 6 Se at 2.42–2.61 Å
V ×4 at 0.8760 0.0000 0.1863; neighbours 6 Se at 2.43–2.60 Å
V ×4 at 0.2502 0.5000 0.1510; neighbours 6 Se at 2.50–2.54 Å
V ×4 at 0.1266 0.0000 0.0274; neighbours 6 Se at 2.48–2.53 Å
V ×4 at 0.8752 0.5000 0.0636; neighbours 6 Se at 2.34–2.69 Å
V ×4 at 0.8750 0.5000 0.6750; neighbours 6 Se at 2.49–2.51 Å
V ×4 at 0.6257 0.0000 0.5353; neighbours 6 Se at 2.43–2.59 Å
V ×4 at 0.6237 0.5000 0.6258; neighbours 6 Se at 2.47–2.55 Å
V ×4 at 0.8773 0.0000 0.5876; neighbours 6 Se at 2.35–2.65 Å
V ×2 at 0.5000 0.0000 0.5000; neighbours 6 Se at 2.51–2.53 Å
Se ×4 at 0.9388 0.0000 0.3199; neighbours 3 V at 2.47 Å
Se ×4 at 0.1938 0.5000 0.2752; neighbours 3 V at 2.43–2.50 Å
Se ×4 at 0.3065 0.5000 0.2328; neighbours 4 V at 2.44–2.50 Å
Se ×4 at 0.0582 0.0000 0.2799; neighbours 3 V at 2.34–2.51 Å
Se ×4 at 0.8172 0.5000 0.1298; neighbours 5 V at 2.53–2.69 Å
Se ×4 at 0.9422 0.5000 0.2241; neighbours 3 V at 2.43–2.55 Å
Se ×4 at 0.0722 0.5000 0.1804; neighbours 3 V at 2.54–2.61 Å
Se ×4 at 0.1821 0.0000 0.1704; neighbours 5 V at 2.54–2.65 Å
Se ×4 at 0.0563 0.0000 0.0770; neighbours 3 V at 2.42–2.53 Å
Se ×4 at 0.8084 0.0000 0.0268; neighbours 3 V at 2.43–2.52 Å
Se ×4 at 0.1944 0.5000 0.0685; neighbours 4 V at 2.42–2.52 Å
Se ×4 at 0.9296 0.0000 0.1203; neighbours 3 V at 2.53–2.60 Å
Se ×4 at 0.0591 0.5000 0.9817; neighbours 3 V at 2.34–2.53 Å
Se ×4 at 0.6888 0.0000 0.6691; neighbours 3 V at 2.47 Å
Se ×4 at 0.8083 0.0000 0.6301; neighbours 3 V at 2.35–2.51 Å
Se ×4 at 0.9439 0.5000 0.6255; neighbours 3 V at 2.43–2.49 Å
Se ×4 at 0.6919 0.5000 0.5730; neighbours 3 V at 2.43–2.55 Å
Se ×4 at 0.5565 0.0000 0.5820; neighbours 4 V at 2.44–2.51 Å
Se ×4 at 0.8219 0.5000 0.5309; neighbours 3 V at 2.54–2.59 Å
Se ×4 at 0.9333 0.0000 0.5213; neighbours 5 V at 2.53–2.65 Å
Volume 1195.9 Å³ per formula unit, formation energy −1194 kcal/mol